# Mixtures of solids and their lowest-energy products at 0 K (computed)

CaF2 + NaF: no products of lower energy found
ScI3 + PmI3: no products of lower energy found
PbBr2 + NiBr2: no products of lower energy found
US3 + Tm2S3: no products of lower energy found
PdTe + MgTe: no products of lower energy found
BiI3 + ThI4: no products of lower energy found
SnBr2 + DyBr3: no products of lower energy found
3 XeF2 + U -> 3 Xe + UF6   -1780 ± 19 kJ/mol
MnS + Dy2S3: no products of lower energy found
Ho2Se3 + Mn: no products of lower energy found